Lowest-energy products of mixtures of solids, 0 K (computed, machine-learned potential)

CrI3 + DyI3: no products of lower energy found
CoF3 + SiF4: no products of lower energy found